## Crystal structure (calculated, ±0.03 eV per atom)

Li2Mn2P3O12
Space group P1 (No. 1), 76 atoms in the conventional cell
Cell: a = 8.179 Å, b = 8.342 Å, c = 12.016 Å, α = 90.05 °, β = 91.61 °, γ = 90.33 °
Li: neighbours 4 to 5 O at 1.85–2.47 Å
Mn: neighbours 6 O at 1.83–2.55 Å
P: neighbours 4 O at 1.49–1.56 Å
O: neighbours 1 P at 1.49–1.56 Å, 1 Mn at 1.83–2.55 Å, 0 to 2 Li at 1.85–2.47 Å
Volume 204.9 Å³ per formula unit, formation energy −45.19 eV per formula unit